## Crystal structures (computed, ±0.05 eV/atom)

### TaW3
Space group Fm-3m (No. 225), 16 atoms in the conventional cell
Cell: a = 6.376 Å
Ta ×4 at 0.5000 0.5000 0.0000; neighbours 14 W at 2.76–3.19 Å
W ×8 at 0.7500 0.2500 0.7500; neighbours 4 Ta at 2.76 Å, 10 W at 2.76–3.19 Å
W ×4 at 0.5000 0.5000 0.5000; neighbours 8 W at 2.76 Å, 6 Ta at 3.19 Å
Volume 64.8 Å³ per formula unit, formation energy -0.087 eV/atom
Same arrangement of atoms: Ca3Pm, Na3Ag, KBa3, Eu3U

---

### Tb2W3O12
Space group P2_1/c (No. 14), 68 atoms in the conventional cell
Cell: a = 10.088 Å, b = 10.190 Å, c = 17.278 Å, β = 125.65 °
Tb ×4 at 0.8677 0.0329 0.1190; neighbours 6 O at 2.25–2.28 Å
Tb ×4 at 0.3701 0.9673 0.6190; neighbours 6 O at 2.25–2.28 Å
W ×4 at 0.4742 0.2500 0.4996; neighbours 4 O at 1.77 Å
W ×4 at 0.0361 0.3830 0.1427; neighbours 4 O at 1.77 Å
W ×4 at 0.7505 0.1173 0.8570; neighbours 4 O at 1.77 Å
O ×4 at 0.0730 0.9102 0.1401; neighbours 1 W at 1.77 Å, 1 Tb at 2.26 Å
O ×4 at 0.3404 0.6676 0.4165; neighbours 1 W at 1.77 Å, 1 Tb at 2.27 Å
O ×4 at 0.5078 0.8306 0.5848; neighbours 1 W at 1.77 Å, 1 Tb at 2.28 Å
O ×4 at 0.7949 0.5910 0.8620; neighbours 1 W at 1.77 Å, 1 Tb at 2.26 Å
O ×4 at 0.4350 0.1333 0.5601; neighbours 1 W at 1.77 Å, 1 Tb at 2.26 Å
O ×4 at 0.0270 0.2147 0.1656; neighbours 1 W at 1.77 Å, 1 Tb at 2.27 Å
O ×4 at 0.6975 0.2860 0.8347; neighbours 1 W at 1.77 Å, 1 Tb at 2.27 Å
O ×4 at 0.3122 0.3650 0.4398; neighbours 1 W at 1.77 Å, 1 Tb at 2.26 Å
O ×4 at 0.5868 0.0202 0.7660; neighbours 1 W at 1.77 Å, 1 Tb at 2.25 Å
O ×4 at 0.0570 0.4811 0.2341; neighbours 1 W at 1.77 Å, 1 Tb at 2.25 Å
O ×4 at 0.8538 0.4264 0.0321; neighbours 1 W at 1.77 Å, 1 Tb at 2.28 Å
O ×4 at 0.7916 0.0739 0.9682; neighbours 1 W at 1.77 Å, 1 Tb at 2.28 Å
Volume 360.8 Å³ per formula unit, formation energy -2.736 eV/atom

---

### Li4NiSi3O9
Space group P1 (No. 1), 34 atoms in the conventional cell
Cell: a = 6.173 Å, b = 6.220 Å, c = 9.897 Å, α = 91.42 °, β = 91.05 °, γ = 108.00 °
Li ×1 at 0.2084 0.3971 0.1893; neighbours 4 O at 1.86–2.13 Å
Li ×1 at 0.5344 0.1878 0.7957; neighbours 5 O at 1.87–2.40 Å
Li ×1 at 0.3066 0.3738 0.4435; neighbours 4 O at 1.98–2.28 Å
Li ×1 at 0.9914 0.9761 0.5031; neighbours 4 O at 1.85–2.14 Å
Li ×1 at 0.3705 0.6484 0.9959; neighbours 5 O at 1.96–2.43 Å
Li ×1 at 0.0319 0.0299 0.9782; neighbours 3 O at 1.89–2.04 Å
Li ×1 at 0.8390 0.4629 0.2162; neighbours 5 O at 1.94–2.46 Å
Li ×1 at 0.6154 0.8043 0.7867; neighbours 4 O at 2.01–2.04 Å
Si ×1 at 0.1148 0.3434 0.7532; neighbours 4 O at 1.58–1.66 Å
Si ×1 at 0.5194 0.0711 0.5001; neighbours 4 O at 1.59–1.67 Å
Si ×1 at 0.5010 0.1363 0.0584; neighbours 4 O at 1.59–1.67 Å
Si ×1 at 0.8678 0.5170 0.9474; neighbours 4 O at 1.59–1.67 Å
Si ×1 at 0.9360 0.4834 0.5068; neighbours 4 O at 1.59–1.69 Å
Si ×1 at 0.6690 0.8853 0.2547; neighbours 4 O at 1.57–1.66 Å
Ni ×1 at 0.1814 0.8339 0.2525; neighbours 5 O at 1.89–2.32 Å
Ni ×1 at 0.1847 0.8364 0.7529; neighbours 5 O at 1.94–2.17 Å
O ×1 at 0.1975 0.1435 0.8053; neighbours 1 Si at 1.58 Å, 1 Ni at 1.94 Å, 2 Li at 2.02–2.04 Å
O ×1 at 0.0549 0.3105 0.5884; neighbours 2 Si at 1.66–1.69 Å, 2 Li at 2.09–2.14 Å
O ×1 at 0.2603 0.1127 0.1257; neighbours 1 Si at 1.61 Å, 2 Li at 1.96–1.98 Å, 1 Ni at 2.10 Å
O ×1 at 0.2868 0.0513 0.4163; neighbours 1 Si at 1.61 Å, 2 Li at 1.96–1.98 Å, 1 Ni at 2.05 Å
O ×1 at 0.0525 0.5101 0.0603; neighbours 1 Si at 1.59 Å, 3 Li at 1.86–2.02 Å
O ×1 at 0.0596 0.4946 0.3631; neighbours 1 Si at 1.62 Å, 3 Li at 1.94–2.13 Å, 1 Ni at 2.32 Å
O ×1 at 0.6903 0.1261 0.1784; neighbours 2 Si at 1.66 Å, 1 Li at 2.03 Å
O ×1 at 0.3012 0.5804 0.7897; neighbours 1 Si at 1.59 Å, 1 Ni at 1.98 Å, 2 Li at 2.01–2.08 Å
O ×1 at 0.6582 0.3485 0.4966; neighbours 2 Si at 1.66 Å, 1 Li at 2.28 Å
O ×1 at 0.6073 0.4003 0.0058; neighbours 2 Si at 1.67 Å, 3 Li at 2.40–2.46 Å
O ×1 at 0.4285 0.7092 0.2103; neighbours 1 Si at 1.60 Å, 1 Ni at 1.96 Å, 2 Li at 2.00–2.15 Å
O ×1 at 0.8703 0.3343 0.8220; neighbours 2 Si at 1.65 Å, 1 Li at 2.00 Å
O ×1 at 0.4933 0.9812 0.6500; neighbours 1 Si at 1.59 Å, 2 Li at 1.87–2.04 Å, 1 Ni at 2.13 Å
O ×1 at 0.4959 0.9600 0.9383; neighbours 1 Si at 1.59 Å, 3 Li at 1.96–2.04 Å
O ×1 at 0.9791 0.7136 0.5911; neighbours 1 Si at 1.59 Å, 1 Li at 1.85 Å, 1 Ni at 2.01 Å
O ×1 at 0.8915 0.7542 0.8819; neighbours 1 Si at 1.59 Å, 2 Li at 1.89–2.04 Å, 1 Ni at 2.17 Å
O ×1 at 0.6843 0.9522 0.4177; neighbours 2 Si at 1.65 Å, 1 Li at 2.02 Å
O ×1 at 0.8649 0.7816 0.2244; neighbours 1 Si at 1.57 Å, 1 Ni at 1.89 Å, 1 Li at 1.94 Å
Volume 180.6 Å³ per formula unit, formation energy -2.655 eV/atom